Ternary selenides from Ho2Se3 and selenides of the alkali metals (calculated, ±3 kcal/mol)

- Li: reaction Li2Se + Ho2Se3 ⟶ 2 LiHoSe2, reaction energy per formula unit formed -6 kcal/mol
- Na: reaction Na2Se + Ho2Se3 ⟶ 2 NaHoSe2, reaction energy per formula unit formed -15 kcal/mol
- Rb: reaction Rb2Se + Ho2Se3 ⟶ 2 RbHoSe2, reaction energy per formula unit formed -19 kcal/mol